Mixtures of solids and their lowest-energy products at 0 K (computed, machine-learned potential)

NiI2 + SiI4: no products of lower energy found
TmI3 + GeI2: no products of lower energy found
3 CdSe + 2 Ce = 3 Cd + Ce2Se3   -155 ± 7 kcal/mol
CCl4 + AlCl3: no products of lower energy found

* * *

2 AsI3 + 3 Be → 2 As + 3 BeI2
Formation energies (eV): AsI3 -0.741; Be 0.000; As 0.000; BeI2 -2.177.
ΔE = 2×(0.000) + 3×(-2.177) − 2×(-0.741) − 3×(0.000) ≈ -5.05 ± 0.2 eV

La2S3 + TiS2: no products of lower energy found

TiTe2 + CaTe: no products of lower energy found

MoF6 + 2 Cr → Mo + 2 CrF3
Formation energies (eV): MoF6 -16.84; Cr 0.00; Mo 0.00; CrF3 -11.90.
ΔE = 1×(0.00) + 2×(-11.90) − 1×(-16.84) − 2×(0.00) = -6.96 ± 0.18 eV

SbBr3 + MnBr2: no products of lower energy found

EuN + HoN: no products of lower energy found

2 MnSe + SiSe2 → Mn2SiSe4
Formation energies (eV): MnSe -1.9154; SiSe2 -1.5695; Mn2SiSe4 -5.6641.
ΔE = 1×(-5.6641) − 2×(-1.9154) − 1×(-1.5695) ≈ -0.26 ± 0.2 eV

RuSe2 + 2 Cd → Ru + 2 CdSe
Formation energies (eV): RuSe2 -1.684; Cd 0.000; Ru 0.000; CdSe -1.506.
ΔE = 1×(0.000) + 2×(-1.506) − 1×(-1.684) − 2×(0.000) ≈ -1.33 ± 0.19 eV

* * *

Sc2O3 + Au: no products of lower energy found
PtI4 + 4 Hg -> 2 HgI2 + PtHg2   -190 ± 17 kJ/mol
HoF3 + TlF3: no products of lower energy found